## Relaxed crystal structures (computed, machine-learned potential, ±3 kJ/mol per atom)

Li4Co2Mn3Sn3O16
Space group Cm (No. 8), 56 atoms in the conventional cell
Cell: a = 10.308 Å, b = 5.942 Å, c = 9.596 Å, β = 90.00 °
Li ×2 at 0.3238 0.0000 0.8833; neighbours 4 O at 1.93–2.08 Å
Li ×2 at 0.0212 0.0000 0.9941; neighbours 4 O at 1.75–2.03 Å
Li ×2 at 0.0134 0.0000 0.5012; neighbours 4 O at 1.75–1.93 Å
Li ×2 at 0.1591 0.5000 0.3925; neighbours 4 O at 1.90–2.05 Å
Mn ×2 at 0.1687 0.0000 0.2176; neighbours 6 O at 1.91–1.94 Å
Mn ×4 at 0.0827 0.7458 0.7151; neighbours 6 O at 1.90–1.97 Å
Co ×2 at 0.3325 0.0000 0.4996; neighbours 6 O at 2.08–2.23 Å
Co ×2 at 0.1653 0.5000 0.9929; neighbours 6 O at 2.08–2.24 Å
Sn ×4 at 0.4145 0.2475 0.2142; neighbours 6 O at 2.02–2.07 Å
Sn ×2 at 0.3299 0.5000 0.7143; neighbours 6 O at 2.04–2.08 Å
O ×4 at 0.4278 0.2606 0.6022; neighbours 1 Mn at 1.93 Å, 1 Li at 1.93 Å, 1 Sn at 2.05 Å, 1 Co at 2.08 Å
O ×2 at 0.4816 0.0000 0.3397; neighbours 1 Li at 1.90 Å, 2 Sn at 2.02 Å, 1 Co at 2.17 Å
O ×2 at 0.3218 0.0000 0.1003; neighbours 1 Mn at 1.94 Å, 2 Sn at 2.07 Å, 1 Li at 2.08 Å
O ×2 at 0.0088 0.0000 0.3185; neighbours 1 Li at 1.75 Å, 1 Mn at 1.91 Å, 2 Sn at 2.05 Å
O ×2 at 0.0080 0.0000 0.8121; neighbours 1 Li at 1.75 Å, 2 Mn at 1.93 Å, 1 Sn at 2.06 Å
O ×4 at 0.2495 0.2198 0.3335; neighbours 1 Mn at 1.91 Å, 1 Li at 1.99 Å, 1 Sn at 2.06 Å, 1 Co at 2.23 Å
O ×2 at 0.3464 0.5000 0.0916; neighbours 1 Li at 2.03 Å, 2 Sn at 2.03 Å, 1 Co at 2.09 Å
O ×2 at 0.1593 0.0000 0.6131; neighbours 1 Li at 1.85 Å, 2 Mn at 1.97 Å, 1 Co at 2.09 Å
O ×4 at 0.2310 0.7294 0.8321; neighbours 1 Mn at 1.90 Å, 1 Li at 1.93 Å, 1 Sn at 2.04 Å, 1 Co at 2.17 Å
O ×2 at 0.1548 0.5000 0.6066; neighbours 2 Mn at 1.94 Å, 1 Li at 2.05 Å, 1 Sn at 2.08 Å
O ×4 at 0.0869 0.7667 0.1059; neighbours 1 Li at 1.88 Å, 1 Mn at 1.94 Å, 1 Sn at 2.06 Å, 1 Co at 2.08 Å
O ×2 at 0.0145 0.5000 0.8243; neighbours 2 Mn at 1.93 Å, 1 Li at 2.05 Å, 1 Co at 2.24 Å
Volume 293.9 Å³ per formula unit, formation energy -5123 kJ/mol

Li4Co2Mn3Te3O16
Space group P1 (No. 1), 28 atoms in the conventional cell
Cell: a = 6.120 Å, b = 6.151 Å, c = 9.844 Å, α = 85.93 °, β = 89.86 °, γ = 60.40 °
Li ×1 at 0.3522 0.3333 0.1153; neighbours 4 O at 2.00–2.13 Å
Li ×1 at 0.0069 0.0236 0.0074; neighbours 4 O at 1.77–1.96 Å
Li ×1 at 0.0348 0.9232 0.5038; neighbours 4 O at 1.83–2.06 Å
Li ×1 at 0.6384 0.7509 0.6153; neighbours 4 O at 1.96–2.26 Å
Mn ×1 at 0.1397 0.2206 0.7702; neighbours 6 O at 2.06–2.30 Å
Mn ×1 at 0.3524 0.7944 0.2820; neighbours 6 O at 1.93–2.25 Å
Mn ×1 at 0.8452 0.2972 0.2814; neighbours 6 O at 1.92–2.34 Å
Co ×1 at 0.3459 0.2576 0.4547; neighbours 4 O at 1.91–2.11 Å
Co ×1 at 0.6662 0.6546 0.0097; neighbours 6 O at 2.06–2.30 Å
Te ×1 at 0.1414 0.7122 0.8008; neighbours 6 O at 1.87–2.01 Å
Te ×1 at 0.6267 0.2251 0.7865; neighbours 5 O at 1.95–2.36 Å
Te ×1 at 0.8456 0.7915 0.2789; neighbours 6 O at 1.91–1.97 Å
O ×1 at 0.1427 0.6294 0.3974; neighbours 1 Te at 1.93 Å, 1 Li at 1.97 Å, 1 Co at 2.03 Å, 1 Mn at 2.25 Å
O ×1 at 0.4520 0.5591 0.6902; neighbours 2 Te at 1.95–2.01 Å, 1 Li at 2.11 Å
O ×1 at 0.3222 0.3775 0.9026; neighbours 2 Te at 1.98–2.02 Å, 1 Li at 2.09 Å, 1 Mn at 2.26 Å
O ×1 at 0.0144 0.0091 0.6794; neighbours 1 Li at 1.83 Å, 2 Te at 1.91–2.36 Å, 1 Mn at 2.06 Å
O ×1 at 0.0255 0.9336 0.1832; neighbours 1 Li at 1.77 Å, 1 Te at 1.92 Å, 2 Mn at 1.97–2.24 Å
O ×1 at 0.7135 0.0938 0.3802; neighbours 1 Te at 1.97 Å, 1 Mn at 2.00 Å, 1 Li at 2.06 Å, 1 Co at 2.11 Å
O ×1 at 0.9842 0.5931 0.6894; neighbours 1 Te at 1.87 Å, 1 Li at 1.96 Å, 1 Mn at 2.09 Å
O ×1 at 0.4386 0.1154 0.6383; neighbours 1 Co at 1.91 Å, 1 Li at 1.98 Å, 1 Mn at 2.10 Å, 1 Te at 2.20 Å
O ×1 at 0.8888 0.8125 0.9301; neighbours 1 Te at 1.88 Å, 1 Li at 1.96 Å, 1 Co at 2.15 Å
O ×1 at 0.1676 0.0936 0.3788; neighbours 2 Mn at 1.94 Å, 1 Li at 1.98 Å, 1 Co at 1.99 Å
O ×1 at 0.5596 0.9485 0.1557; neighbours 1 Te at 1.91 Å, 1 Li at 2.07 Å, 1 Co at 2.23 Å, 1 Mn at 2.25 Å
O ×1 at 0.9752 0.4934 0.1793; neighbours 1 Te at 1.94 Å, 1 Mn at 1.97 Å, 1 Li at 2.13 Å, 1 Co at 2.30 Å
O ×1 at 0.6683 0.6667 0.3942; neighbours 1 Te at 1.94 Å, 2 Mn at 1.99–2.34 Å, 1 Li at 2.26 Å
O ×1 at 0.3058 0.8483 0.9035; neighbours 1 Te at 1.92 Å, 1 Li at 1.94 Å, 1 Co at 2.15 Å, 1 Mn at 2.30 Å
O ×1 at 0.5334 0.5040 0.1804; neighbours 2 Mn at 1.92 Å, 1 Li at 2.00 Å, 1 Co at 2.20 Å
O ×1 at 0.8124 0.3382 0.9033; neighbours 1 Li at 1.91 Å, 1 Te at 2.00 Å, 1 Co at 2.06 Å, 1 Mn at 2.22 Å
Volume 321.2 Å³ per formula unit, formation energy -4369 kJ/mol

Li4Co3Mn2Te3O16
Space group P1 (No. 1), 28 atoms in the conventional cell
Cell: a = 6.057 Å, b = 6.126 Å, c = 9.790 Å, α = 87.23 °, β = 89.62 °, γ = 61.28 °
Li ×1 at 0.6676 0.6333 0.8750; neighbours 4 O at 1.96–2.31 Å
Li ×1 at 0.9691 0.0371 0.9908; neighbours 4 O at 1.77–2.08 Å
Li ×1 at 0.0056 0.9881 0.5071; neighbours 4 O at 1.77–2.02 Å
Li ×1 at 0.3029 0.3366 0.4011; neighbours 4 O at 2.00–2.14 Å
Mn ×1 at 0.6768 0.6878 0.5146; neighbours 6 O at 2.00–2.58 Å
Mn ×1 at 0.3725 0.2938 0.9705; neighbours 5 O at 1.85–2.18 Å
Co ×1 at 0.8127 0.8711 0.2119; neighbours 6 O at 2.01–2.16 Å
Co ×1 at 0.1807 0.6476 0.7176; neighbours 6 O at 2.08–2.15 Å
Co ×1 at 0.6805 0.1445 0.7122; neighbours 6 O at 1.89–2.12 Å
Te ×1 at 0.3154 0.8637 0.2129; neighbours 6 O at 1.88–2.04 Å
Te ×1 at 0.8053 0.3847 0.2235; neighbours 5 O at 1.92–2.38 Å
Te ×1 at 0.1837 0.1493 0.7151; neighbours 6 O at 1.91–1.96 Å
O ×1 at 0.3175 0.8605 0.6049; neighbours 1 Li at 1.91 Å, 1 Te at 1.94 Å, 1 Mn at 2.12 Å, 1 Co at 2.12 Å
O ×1 at 0.4912 0.5374 0.3279; neighbours 2 Te at 1.97–2.04 Å, 1 Li at 2.14 Å, 1 Mn at 2.58 Å
O ×1 at 0.6292 0.6983 0.1066; neighbours 2 Te at 1.99 Å, 1 Co at 2.16 Å, 1 Li at 2.31 Å
O ×1 at 0.0310 0.9804 0.3269; neighbours 1 Li at 1.77 Å, 2 Te at 1.89–2.36 Å, 1 Co at 2.10 Å
O ×1 at 0.0272 0.9872 0.8149; neighbours 1 Li at 1.77 Å, 1 Te at 1.91 Å, 2 Co at 2.08–2.10 Å
O ×1 at 0.8724 0.3077 0.6066; neighbours 1 Te at 1.95 Å, 1 Li at 2.02 Å, 1 Co at 2.10 Å, 1 Mn at 2.19 Å
O ×1 at 0.4861 0.9787 0.3265; neighbours 1 Te at 1.90 Å, 1 Li at 2.09 Å, 1 Co at 2.10 Å, 1 Mn at 2.37 Å
O ×1 at 0.9428 0.5372 0.3377; neighbours 1 Te at 1.92 Å, 1 Li at 2.01 Å, 1 Co at 2.13 Å, 1 Mn at 2.27 Å
O ×1 at 0.1981 0.1490 0.0889; neighbours 1 Te at 1.91 Å, 1 Mn at 2.01 Å, 1 Li at 2.08 Å
O ×1 at 0.8400 0.8538 0.6126; neighbours 1 Li at 1.86 Å, 2 Co at 1.89–2.08 Å, 1 Mn at 2.00 Å
O ×1 at 0.0645 0.4229 0.8404; neighbours 1 Te at 1.96 Å, 1 Mn at 2.06 Å, 1 Co at 2.14 Å, 1 Li at 2.15 Å
O ×1 at 0.4849 0.9971 0.8274; neighbours 1 Te at 1.92 Å, 1 Li at 1.99 Å, 1 Co at 2.10 Å, 1 Mn at 2.18 Å
O ×1 at 0.3292 0.3149 0.6055; neighbours 1 Te at 1.92 Å, 1 Li at 2.00 Å, 2 Co at 2.12–2.15 Å
O ×1 at 0.1522 0.7321 0.1082; neighbours 1 Te at 1.88 Å, 1 Li at 1.96 Å, 1 Co at 2.09 Å
O ×1 at 0.5064 0.4306 0.8364; neighbours 1 Mn at 1.90 Å, 1 Li at 1.96 Å, 2 Co at 2.02–2.09 Å
O ×1 at 0.6541 0.1752 0.0841; neighbours 1 Mn at 1.85 Å, 1 Li at 1.92 Å, 1 Co at 2.01 Å, 1 Te at 2.38 Å
Volume 318.1 Å³ per formula unit, formation energy -4219 kJ/mol

Li4Co3Mn3Te2O16
Space group P1 (No. 1), 28 atoms in the conventional cell
Cell: a = 5.806 Å, b = 5.853 Å, c = 9.568 Å, α = 90.37 °, β = 91.09 °, γ = 119.37 °
Li ×1 at 0.6697 0.3256 0.0842; neighbours 4 O at 1.91–1.98 Å
Li ×1 at 0.9928 0.9808 0.0144; neighbours 4 O at 1.82–2.02 Å
Li ×1 at 0.0024 0.0043 0.5171; neighbours 4 O at 1.78–2.05 Å
Li ×1 at 0.3451 0.6855 0.5929; neighbours 4 O at 1.93–1.99 Å
Mn ×1 at 0.8270 0.1617 0.7893; neighbours 6 O at 1.85–2.24 Å
Mn ×1 at 0.1721 0.3450 0.2897; neighbours 6 O at 1.87–2.14 Å
Mn ×1 at 0.6619 0.8331 0.2880; neighbours 6 O at 1.87–2.19 Å
Co ×1 at 0.3356 0.1598 0.7872; neighbours 6 O at 1.96–2.17 Å
Co ×1 at 0.8241 0.6505 0.7866; neighbours 6 O at 1.88–2.02 Å
Co ×1 at 0.1735 0.8336 0.2851; neighbours 6 O at 1.97–2.18 Å
Te ×1 at 0.6719 0.3531 0.5194; neighbours 6 O at 1.91–1.96 Å
Te ×1 at 0.3249 0.6490 0.0134; neighbours 6 O at 1.92–1.96 Å
O ×1 at 0.3428 0.1874 0.4155; neighbours 1 Te at 1.92 Å, 1 Li at 2.00 Å, 1 Mn at 2.04 Å, 1 Co at 2.18 Å
O ×1 at 0.5319 0.5012 0.6557; neighbours 2 Co at 1.91–2.17 Å, 1 Te at 1.96 Å, 1 Li at 1.96 Å
O ×1 at 0.6812 0.3348 0.8844; neighbours 1 Mn at 1.85 Å, 2 Co at 1.88–1.96 Å, 1 Li at 1.91 Å
O ×1 at 0.9776 0.9819 0.7023; neighbours 1 Li at 1.78 Å, 1 Mn at 1.87 Å, 2 Co at 1.89–1.97 Å
O ×1 at 0.9907 0.0122 0.2039; neighbours 1 Li at 1.82 Å, 2 Mn at 1.87 Å, 1 Co at 1.97 Å
O ×1 at 0.8256 0.6694 0.4110; neighbours 1 Te at 1.93 Å, 1 Li at 1.97 Å, 1 Mn at 2.02 Å, 1 Co at 2.16 Å
O ×1 at 0.5357 0.0528 0.6428; neighbours 1 Li at 1.93 Å, 1 Te at 1.95 Å, 1 Mn at 2.02 Å, 1 Co at 2.10 Å
O ×1 at 0.9714 0.5136 0.6534; neighbours 1 Co at 1.92 Å, 1 Te at 1.96 Å, 1 Li at 1.99 Å, 1 Mn at 2.24 Å
O ×1 at 0.1537 0.8081 0.9089; neighbours 1 Te at 1.93 Å, 1 Li at 1.97 Å, 2 Co at 2.01–2.16 Å
O ×1 at 0.8334 0.1946 0.4142; neighbours 1 Te at 1.91 Å, 1 Li at 2.05 Å, 2 Mn at 2.11–2.19 Å
O ×1 at 0.0382 0.5126 0.1466; neighbours 1 Li at 1.94 Å, 1 Te at 1.96 Å, 1 Mn at 2.04 Å, 1 Co at 2.09 Å
O ×1 at 0.4862 0.9537 0.1409; neighbours 1 Te at 1.96 Å, 1 Li at 1.98 Å, 1 Mn at 2.05 Å, 1 Co at 2.13 Å
O ×1 at 0.3488 0.6657 0.3873; neighbours 2 Mn at 1.87 Å, 1 Li at 1.97 Å, 1 Co at 1.98 Å
O ×1 at 0.1536 0.3218 0.9113; neighbours 1 Te at 1.92 Å, 1 Mn at 2.00 Å, 1 Li at 2.02 Å, 1 Co at 2.11 Å
O ×1 at 0.4816 0.5062 0.1412; neighbours 1 Te at 1.93 Å, 1 Li at 1.94 Å, 2 Mn at 2.14–2.16 Å
O ×1 at 0.6458 0.8016 0.9057; neighbours 1 Te at 1.94 Å, 1 Li at 2.02 Å, 1 Co at 2.02 Å, 1 Mn at 2.17 Å
Volume 283.2 Å³ per formula unit, formation energy -4717 kJ/mol

Li4Co3Mn2Ti3O16
Space group Cm (No. 8), 56 atoms in the conventional cell
Cell: a = 9.827 Å, b = 5.729 Å, c = 9.324 Å, β = 91.08 °
Li ×2 at 0.3245 0.0000 0.1123; neighbours 4 O at 1.87–2.02 Å
Li ×2 at 0.0284 0.0000 0.0115; neighbours 4 O at 1.75–2.08 Å
Li ×2 at 0.0086 0.0000 0.4991; neighbours 4 O at 1.72–1.91 Å
Li ×2 at 0.6632 0.0000 0.5982; neighbours 4 O at 1.87–1.94 Å
Ti ×4 at 0.4200 0.7500 0.7859; neighbours 6 O at 1.90–1.99 Å, 1 Co at 2.78 Å, 2 Ti at 2.86 Å
Ti ×2 at 0.8224 0.0000 0.2862; neighbours 6 O at 1.91–2.00 Å, 2 Co at 2.77 Å
Mn ×2 at 0.3303 0.0000 0.5098; neighbours 6 O at 1.89–1.98 Å
Mn ×2 at 0.6611 0.0000 0.0181; neighbours 6 O at 1.94–2.17 Å
Co ×2 at 0.1772 0.0000 0.7813; neighbours 6 O at 1.88–1.97 Å, 2 Ti at 2.78 Å
Co ×4 at 0.5790 0.7580 0.2902; neighbours 6 O at 1.88–1.99 Å, 1 Ti at 2.77 Å
O ×4 at 0.4125 0.7493 0.4052; neighbours 1 Li at 1.91 Å, 1 Mn at 1.92 Å, 1 Co at 1.97 Å, 1 Ti at 2.00 Å
O ×2 at 0.4802 0.0000 0.6547; neighbours 1 Li at 1.88 Å, 1 Mn at 1.98 Å, 2 Ti at 1.98 Å
O ×2 at 0.3411 0.0000 0.8965; neighbours 1 Co at 1.92 Å, 2 Ti at 1.94 Å, 1 Li at 2.02 Å
O ×2 at 0.0074 0.0000 0.6840; neighbours 1 Li at 1.72 Å, 1 Co at 1.88 Å, 2 Ti at 1.93 Å
O ×2 at 0.9952 0.0000 0.1948; neighbours 1 Li at 1.75 Å, 2 Co at 1.90 Å, 1 Ti at 1.91 Å
O ×4 at 0.2596 0.7818 0.6535; neighbours 1 Co at 1.92 Å, 1 Li at 1.94 Å, 1 Mn at 1.97 Å, 1 Ti at 1.99 Å
O ×2 at 0.8459 0.0000 0.8940; neighbours 2 Ti at 1.90 Å, 1 Li at 2.08 Å, 1 Mn at 2.17 Å
O ×2 at 0.1672 0.0000 0.4000; neighbours 1 Li at 1.83 Å, 1 Mn at 1.89 Å, 2 Co at 1.99 Å
O ×4 at 0.7295 0.7780 0.1596; neighbours 1 Li at 1.90 Å, 1 Co at 1.94 Å, 1 Mn at 1.94 Å, 1 Ti at 1.95 Å
O ×2 at 0.6613 0.0000 0.3975; neighbours 1 Li at 1.87 Å, 2 Co at 1.88 Å, 1 Ti at 1.91 Å
O ×4 at 0.5893 0.7478 0.8940; neighbours 1 Li at 1.90 Å, 1 Ti at 1.93 Å, 1 Mn at 1.97 Å, 1 Co at 1.97 Å
O ×2 at 0.5054 0.0000 0.1775; neighbours 1 Li at 1.87 Å, 2 Co at 1.88 Å, 1 Mn at 2.15 Å
Volume 262.4 Å³ per formula unit, formation energy -6154 kJ/mol

Li4Co4MnTi4O18
Space group Pbam (No. 55), 62 atoms in the conventional cell
Cell: a = 9.005 Å, b = 23.652 Å, c = 2.848 Å
Li ×4 at 0.1880 0.4908 0.0000; neighbours 5 O at 2.05–2.10 Å
Li ×4 at 0.1714 0.6968 0.0000; neighbours 5 O at 2.08–2.26 Å
Ti ×4 at 0.9912 0.6006 0.0000; neighbours 6 O at 1.88–2.02 Å, 2 Ti at 2.85 Å
Ti ×4 at 0.1934 0.3093 0.5000; neighbours 6 O at 1.92–2.09 Å, 2 Ti at 2.85 Å
Mn ×2 at 0.0000 0.0000 0.0000; neighbours 6 O at 1.91 Å
Co ×4 at 0.9674 0.8172 0.0000; neighbours 6 O at 1.89–2.43 Å
Co ×4 at 0.1649 0.0817 0.5000; neighbours 6 O at 1.85–1.93 Å
O ×4 at 0.9743 0.9200 0.0000; neighbours 3 Co at 1.90–2.43 Å, 1 Mn at 1.91 Å
O ×4 at 0.0671 0.4466 0.5000; neighbours 2 Ti at 1.88 Å, 2 Li at 2.07 Å
O ×4 at 0.0238 0.6601 0.5000; neighbours 3 Ti at 2.02–2.09 Å, 2 Li at 2.13 Å
O ×4 at 0.1599 0.1600 0.5000; neighbours 3 Co at 1.85–1.91 Å, 2 Li at 2.26 Å
O ×4 at 0.1580 0.2563 0.0000; neighbours 2 Ti at 1.92 Å, 1 Co at 2.07 Å, 1 Li at 2.08 Å
O ×4 at 0.1424 0.0005 0.5000; neighbours 2 Mn at 1.92 Å, 1 Co at 1.93 Å, 2 Li at 2.10 Å
O ×4 at 0.0944 0.7962 0.5000; neighbours 2 Co at 1.89 Å, 1 Ti at 1.94 Å
O ×4 at 0.2095 0.3632 0.0000; neighbours 3 Ti at 1.92–2.00 Å
O ×4 at 0.1940 0.5777 0.0000; neighbours 1 Ti at 1.90 Å, 2 Co at 1.91 Å, 1 Li at 2.05 Å
Volume 303.3 Å³ per formula unit, formation energy -6779 kJ/mol

Li10Co3Mn3Ti2O16
Space group Cm (No. 8), 68 atoms in the conventional cell
Cell: a = 10.559 Å, b = 5.751 Å, c = 9.822 Å, β = 90.30 °
Li ×2 at 0.0138 0.0000 0.9825; neighbours 4 O at 1.86–1.93 Å
Li ×2 at 0.4811 0.5000 0.4825; neighbours 4 O at 1.85–1.92 Å
Li ×2 at 0.2903 0.5000 0.5302; neighbours 5 O at 1.89–2.24 Å
Li ×2 at 0.1817 0.5000 0.7533; neighbours 6 O at 2.05–2.34 Å
Li ×4 at 0.1056 0.7394 0.5554; neighbours 5 O at 1.89–2.19 Å
Li ×4 at 0.4072 0.2043 0.0455; neighbours 6 O at 1.94–2.40 Å
Li ×2 at 0.2119 0.0000 0.0391; neighbours 5 O at 1.89–2.25 Å
Li ×2 at 0.3274 0.0000 0.2675; neighbours 6 O at 2.06–2.33 Å
Ti ×2 at 0.1849 0.5000 0.0162; neighbours 6 O at 1.90–2.27 Å
Ti ×2 at 0.3572 0.0000 0.5352; neighbours 6 O at 1.85–2.61 Å
Mn ×4 at 0.0843 0.2511 0.2787; neighbours 6 O at 1.94–2.33 Å
Mn ×2 at 0.1814 0.0000 0.7824; neighbours 6 O at 2.12–2.18 Å
Co ×2 at 0.3294 0.5000 0.2765; neighbours 6 O at 2.04–2.17 Å
Co ×4 at 0.4251 0.2497 0.7807; neighbours 6 O at 2.02–2.27 Å
O ×2 at 0.3405 0.5000 0.9196; neighbours 1 Ti at 1.90 Å, 4 Li at 1.93–2.34 Å, 2 Co at 2.18 Å
O ×4 at 0.2509 0.7401 0.1490; neighbours 3 Li at 1.89–2.06 Å, 1 Ti at 2.02 Å, 1 Co at 2.04 Å, 1 Mn at 2.18 Å
O ×2 at 0.0068 0.0000 0.1744; neighbours 3 Li at 1.89–2.36 Å, 2 Mn at 1.95 Å, 1 Co at 2.13 Å
O ×4 at 0.0991 0.7397 0.9175; neighbours 4 Li at 1.86–2.40 Å, 1 Ti at 1.91 Å, 1 Mn at 2.18 Å, 1 Co at 2.27 Å
O ×2 at 0.1540 0.5000 0.3899; neighbours 2 Mn at 1.94 Å, 3 Li at 1.99–2.19 Å, 1 Co at 2.17 Å
O ×2 at 0.0104 0.0000 0.6684; neighbours 3 Li at 1.85–2.12 Å, 2 Co at 2.03 Å, 1 Mn at 2.12 Å
O ×2 at 0.0193 0.5000 0.1620; neighbours 2 Mn at 1.96 Å, 3 Li at 2.02–2.28 Å, 1 Ti at 2.27 Å
O ×4 at 0.4004 0.2407 0.4086; neighbours 3 Li at 1.86–2.24 Å, 1 Ti at 1.92 Å, 1 Co at 2.11 Å, 1 Mn at 2.33 Å
O ×2 at 0.0026 0.5000 0.6417; neighbours 1 Ti at 1.85 Å, 3 Li at 1.95–2.18 Å, 2 Co at 2.15 Å
O ×4 at 0.2648 0.2385 0.6437; neighbours 3 Li at 1.89–2.05 Å, 1 Ti at 1.99 Å, 1 Mn at 2.13 Å, 1 Co at 2.16 Å
O ×2 at 0.3512 0.0000 0.9003; neighbours 3 Li at 1.94–2.01 Å, 2 Co at 2.02 Å, 1 Mn at 2.13 Å
O ×2 at 0.1444 0.0000 0.3981; neighbours 4 Li at 1.92–2.33 Å, 2 Mn at 1.96 Å, 1 Ti at 2.61 Å
Volume 298.2 Å³ per formula unit, formation energy -7113 kJ/mol

Li4Co3Mn3W2O16
Space group Cm (No. 8), 56 atoms in the conventional cell
Cell: a = 10.318 Å, b = 5.755 Å, c = 9.635 Å, β = 91.24 °
Li ×2 at 0.3417 0.0000 0.0887; neighbours 4 O at 1.94–1.99 Å
Li ×2 at 0.0189 0.0000 0.0108; neighbours 4 O at 1.81–2.05 Å
Li ×2 at 0.4988 0.5000 0.5142; neighbours 4 O at 1.78–2.01 Å
Li ×2 at 0.1577 0.5000 0.5939; neighbours 4 O at 1.96–1.98 Å
Mn ×2 at 0.1751 0.0000 0.7821; neighbours 6 O at 1.86–2.07 Å
Mn ×4 at 0.0871 0.2532 0.2832; neighbours 6 O at 1.88–2.40 Å
Co ×4 at 0.4207 0.7567 0.7881; neighbours 6 O at 1.95–2.20 Å
Co ×2 at 0.3276 0.5000 0.2855; neighbours 6 O at 2.00–2.08 Å
W ×2 at 0.3328 0.0000 0.5164; neighbours 6 O at 1.82–2.06 Å
W ×2 at 0.1883 0.5000 0.0087; neighbours 6 O at 1.80–2.24 Å
O ×4 at 0.3959 0.7547 0.4206; neighbours 1 W at 1.82 Å, 1 Li at 2.01 Å, 1 Co at 2.07 Å, 1 Mn at 2.40 Å
O ×2 at 0.4741 0.0000 0.6415; neighbours 1 W at 1.87 Å, 1 Li at 1.96 Å, 2 Co at 2.07 Å
O ×2 at 0.3283 0.0000 0.8873; neighbours 1 Mn at 1.86 Å, 1 Li at 1.94 Å, 2 Co at 1.96 Å
O ×2 at 0.0104 0.0000 0.6990; neighbours 1 Li at 1.78 Å, 1 Mn at 1.86 Å, 2 Co at 1.95 Å
O ×2 at 0.0016 0.0000 0.1969; neighbours 1 Li at 1.81 Å, 2 Mn at 1.89 Å, 1 Co at 2.00 Å
O ×4 at 0.2444 0.7870 0.6566; neighbours 1 Mn at 1.87 Å, 1 Li at 1.97 Å, 1 W at 2.05 Å, 1 Co at 2.20 Å
O ×2 at 0.3388 0.5000 0.9167; neighbours 1 W at 1.80 Å, 1 Li at 2.05 Å, 2 Co at 2.12 Å
O ×2 at 0.1597 0.0000 0.4063; neighbours 1 Li at 1.98 Å, 2 Mn at 2.01 Å, 1 W at 2.06 Å
O ×4 at 0.2433 0.2735 0.1423; neighbours 1 W at 1.91 Å, 1 Li at 1.95 Å, 1 Co at 2.08 Å, 1 Mn at 2.13 Å
O ×2 at 0.1570 0.5000 0.3888; neighbours 2 Mn at 1.88 Å, 1 Li at 1.98 Å, 1 Co at 2.04 Å
O ×4 at 0.1003 0.2556 0.9081; neighbours 1 W at 1.92 Å, 1 Li at 1.97 Å, 1 Mn at 2.07 Å, 1 Co at 2.16 Å
O ×2 at 0.0248 0.5000 0.1579; neighbours 2 Mn at 1.96 Å, 1 Li at 1.99 Å, 1 W at 2.24 Å
Volume 286.0 Å³ per formula unit, formation energy -5399 kJ/mol